Relaxed crystal structure (calculated, ±0.03 eV per atom)

XeTe2O4F10
Space group P2_1/c (No. 14), 68 atoms in the conventional cell
Cell: a = 5.089 Å, b = 20.319 Å, c = 10.496 Å, β = 106.95 °
Te ×4 at 0.6141 0.5238 0.7877; neighbours 5 F at 1.82–1.85 Å, 1 O at 1.86 Å
Te ×4 at 0.0241 0.2400 0.4862; neighbours 5 F at 1.82–1.85 Å, 1 O at 1.87 Å
Xe ×4 at 0.1576 0.3916 0.6589; neighbours 4 O at 1.74–2.03 Å
O ×4 at 0.2959 0.4742 0.7660; neighbours 1 Te at 1.86 Å, 1 Xe at 2.03 Å
O ×4 at 0.9403 0.3098 0.5832; neighbours 1 Te at 1.87 Å, 1 Xe at 2.02 Å
O ×4 at 0.4749 0.3516 0.7096; neighbours 1 Xe at 1.75 Å
O ×4 at 0.1331 0.4268 0.5049; neighbours 1 Xe at 1.74 Å
F ×4 at 0.6942 0.4815 0.6471; neighbours 1 Te at 1.85 Å
F ×4 at 0.8267 0.4615 0.8970; neighbours 1 Te at 1.83 Å
F ×4 at 0.4274 0.5872 0.6736; neighbours 1 Te at 1.83 Å
F ×4 at 0.5513 0.5653 0.9302; neighbours 1 Te at 1.82 Å
F ×4 at 0.9229 0.5734 0.8108; neighbours 1 Te at 1.82 Å
F ×4 at 0.2993 0.2849 0.4437; neighbours 1 Te at 1.83 Å
F ×4 at 0.2739 0.2055 0.6328; neighbours 1 Te at 1.83 Å
F ×4 at 0.7536 0.1905 0.5204; neighbours 1 Te at 1.82 Å
F ×4 at 0.7842 0.2685 0.3306; neighbours 1 Te at 1.82 Å
F ×4 at 0.0995 0.1694 0.3918; neighbours 1 Te at 1.85 Å
Volume 259.6 Å³ per formula unit, formation energy -20.90 eV per formula unit

* * *

AYX2, space group Fm-3m: formation energy in kJ/mol (±5 kJ/mol per atom)

A \ X,Zn,Cd,Hg
La,-122,-131,
Er,-140,-141,-253
Yb,-112,-131,-250
Lu,,-137,-251